Mixtures of solids and their lowest-energy products at 0 K (computed)

Tl2Te3 + 3 Mn ⟶ 2 Tl + 3 MnTe
Formation energies (kcal/mol): Tl2Te3 −19; Mn 0; Tl 0; MnTe −27.
ΔE = 2×(0) + 3×(−27) − 1×(−19) − 3×(0) = −62 ± 7 kcal/mol

SrBr2 + ThBr4: no products of lower energy found

Lu2S3 + SnS2: no products of lower energy found

Hg2Cl2 + Pb ⟶ 2 Hg + PbCl2
Formation energies (kcal/mol): Hg2Cl2 −63; Pb 0; Hg 0; PbCl2 −86.
ΔE = 2×(0) + 1×(−86) − 1×(−63) − 1×(0) = −23 ± 2 kcal/mol

ThS2 + HfS2: no products of lower energy found

NbI5 + 5 K ⟶ Nb + 5 KI
Formation energies (kcal/mol): NbI5 −66.2; K 0.0; Nb 0.0; KI −78.6.
ΔE = 1×(0.0) + 5×(−78.6) − 1×(−66.2) − 5×(0.0) ≈ −327 ± 5 kcal/mol

SnO2 + Tc2O7: no products of lower energy found

GeF4 + XeF2: no products of lower energy found


Tl2Te + BeTe: no products of lower energy found
MnO + La2O3: no products of lower energy found